## Crystal structures (computed, machine-learned potential, ±0.03 eV/atom)

Na2MoSeO6
Space group P2_13 (No. 198), 40 atoms in the conventional cell
Cell: a = 8.302 Å
Na ×4 at 0.2518 0.7482 0.2482; neighbours 6 O at 2.41–2.46 Å
Na ×4 at 0.9680 0.9680 0.9680; neighbours 6 O at 2.35–2.55 Å
Mo ×4 at 0.4917 0.0083 0.9917; neighbours 6 O at 1.75–2.19 Å
Se ×4 at 0.8270 0.6730 0.3270; neighbours 3 O at 1.70 Å
O ×12 at 0.8999 0.4956 0.2559; neighbours 1 Se at 1.70 Å, 1 Mo at 2.19 Å, 2 Na at 2.41–2.55 Å
O ×12 at 0.1898 0.5131 0.0779; neighbours 1 Mo at 1.75 Å, 2 Na at 2.35–2.46 Å
Volume 143.0 Å³ per formula unit, formation energy -1.830 eV/atom

CsMg6BO7
Space group Cm (No. 8), 30 atoms in the conventional cell
Cell: a = 5.845 Å, b = 5.812 Å, c = 12.159 Å, β = 90.45 °
Cs ×2 at 0.4967 0.5000 0.9594; neighbours 5 O at 2.78–3.56 Å
Mg ×2 at 0.9982 0.5000 0.1122; neighbours 5 O at 2.06–2.23 Å
Mg ×2 at 0.0195 0.5000 0.4615; neighbours 5 O at 2.01–2.19 Å
Mg ×4 at 0.2354 0.2451 0.6497; neighbours 3 O at 2.07–2.23 Å
Mg ×4 at 0.7611 0.7560 0.2681; neighbours 6 O at 1.89–2.48 Å
B ×2 at 0.6141 0.5000 0.4278; neighbours 3 O at 1.38 Å
O ×2 at 0.4815 0.5000 0.6668; neighbours 4 Mg at 2.07 Å, 1 Cs at 3.56 Å
O ×2 at 0.5004 0.5000 0.3280; neighbours 1 B at 1.38 Å, 4 Mg at 2.12–2.25 Å
O ×2 at 0.0038 0.5000 0.2960; neighbours 6 Mg at 2.01–2.23 Å
O ×4 at 0.2490 0.2503 0.1131; neighbours 3 Mg at 1.89–2.06 Å, 2 Cs at 2.78 Å
O ×4 at 0.7045 0.7019 0.4682; neighbours 1 B at 1.38 Å, 4 Mg at 2.04–2.48 Å
Volume 206.5 Å³ per formula unit, formation energy -2.374 eV/atom

LiMn2O3
Space group C2/c (No. 15), 48 atoms in the conventional cell
Cell: a = 5.364 Å, b = 8.800 Å, c = 9.950 Å, β = 97.55 °
Li ×4 at 0.5000 0.9292 0.2500; neighbours 6 O at 2.00–2.30 Å
Li ×4 at 0.5000 0.2478 0.2500; neighbours 6 O at 2.17–2.26 Å
Mn ×4 at 0.2500 0.7500 0.0000; neighbours 6 O at 2.10–2.29 Å
Mn ×8 at 0.7458 0.9160 0.0010; neighbours 6 O at 1.93–2.26 Å
Mn ×4 at 0.5000 0.5843 0.2500; neighbours 6 O at 2.10–2.20 Å
O ×8 at 0.1376 0.9298 0.1166; neighbours 4 Mn at 1.95–2.26 Å, 2 Li at 2.21–2.26 Å
O ×8 at 0.3505 0.7481 0.3865; neighbours 4 Mn at 1.96–2.29 Å, 2 Li at 2.17–2.30 Å
O ×8 at 0.3620 0.0699 0.3803; neighbours 4 Mn at 1.93–2.25 Å, 2 Li at 2.00–2.22 Å
Volume 58.2 Å³ per formula unit, formation energy -2.116 eV/atom